# Relaxed crystal structure (computed, ±0.7 kcal/mol per atom)

Cs2MnO4
Space group Cmc2_1 (No. 36), 28 atoms in the conventional cell
Cell: a = 6.139 Å, b = 11.491 Å, c = 8.246 Å
Cs ×4 at 0.0000 0.4677 0.8957; neighbours 8 O at 2.98–3.19 Å
Cs ×4 at 0.5000 0.3464 0.5732; neighbours 10 O at 2.93–3.66 Å
Mn ×4 at 0.5000 0.3313 0.1005; neighbours 4 O at 1.65 Å
O ×4 at 0.0000 0.3129 0.5876; neighbours 1 Mn at 1.66 Å, 4 Cs at 2.98–3.10 Å
O ×4 at 0.5000 0.3962 0.9215; neighbours 1 Mn at 1.65 Å, 4 Cs at 2.93–3.21 Å
O ×8 at 0.7757 0.1284 0.6956; neighbours 1 Mn at 1.65 Å, 5 Cs at 3.00–3.66 Å
Volume 145.4 Å³ per formula unit, formation energy -279 kcal/mol


# Relaxed crystal structure (±0.03 eV per atom)

Cs3Zn3MnP12O36
Space group P1 (No. 1), 55 atoms in the conventional cell
Cell: a = 9.381 Å, b = 9.432 Å, c = 10.862 Å, α = 100.65 °, β = 106.02 °, γ = 116.96 °
Cs ×1 at 0.5055 0.9994 0.5006; neighbours 14 O at 3.01–3.92 Å
Cs ×1 at 0.2053 0.2067 0.9993; neighbours 14 O at 2.98–3.89 Å
Cs ×1 at 0.7795 0.7806 0.9983; neighbours 12 O at 3.00–3.63 Å
Mn ×1 at 0.2031 0.2038 0.4130; neighbours 6 O at 1.92–2.16 Å
Zn ×1 at 0.3260 0.7530 0.0729; neighbours 6 O at 2.05–2.17 Å
Zn ×1 at 0.6888 0.2518 0.9252; neighbours 6 O at 2.04–2.19 Å
Zn ×1 at 0.7896 0.7892 0.5906; neighbours 6 O at 2.03–2.11 Å
P ×1 at 0.0266 0.1910 0.6280; neighbours 4 O at 1.47–1.61 Å
P ×1 at 0.4226 0.6114 0.6274; neighbours 4 O at 1.48–1.62 Å
P ×1 at 0.9758 0.7913 0.3731; neighbours 4 O at 1.47–1.61 Å
P ×1 at 0.5527 0.3934 0.3718; neighbours 4 O at 1.47–1.60 Å
P ×1 at 0.9778 0.4236 0.7992; neighbours 4 O at 1.48–1.62 Å
P ×1 at 0.3881 0.8510 0.8052; neighbours 4 O at 1.48–1.61 Å
P ×1 at 0.0416 0.5777 0.1976; neighbours 4 O at 1.48–1.60 Å
P ×1 at 0.6123 0.1668 0.1977; neighbours 4 O at 1.48–1.61 Å
P ×1 at 0.0639 0.7691 0.8306; neighbours 4 O at 1.48–1.58 Å
P ×1 at 0.9374 0.2330 0.1780; neighbours 4 O at 1.48–1.57 Å
P ×1 at 0.4021 0.3360 0.7267; neighbours 4 O at 1.47–1.59 Å
P ×1 at 0.6006 0.6709 0.2690; neighbours 4 O at 1.48–1.61 Å
O ×1 at 0.3694 0.2384 0.5851; neighbours 1 P at 1.51 Å, 1 Mn at 1.93 Å, 1 Cs at 3.17 Å
O ×1 at 0.6338 0.7785 0.4037; neighbours 1 P at 1.48 Å, 1 Zn at 2.10 Å, 1 Cs at 3.01 Å
O ×1 at 0.0079 0.3490 0.6686; neighbours 2 P at 1.58–1.62 Å, 1 Cs at 3.92 Å
O ×1 at 0.3169 0.6873 0.6733; neighbours 2 P at 1.59–1.61 Å, 1 Cs at 3.80 Å
O ×1 at 0.0065 0.6407 0.3274; neighbours 2 P at 1.59 Å, 1 Cs at 3.92 Å
O ×1 at 0.6592 0.3198 0.3273; neighbours 2 P at 1.58–1.61 Å, 1 Cs at 3.79 Å
O ×1 at 0.9406 0.8242 0.7816; neighbours 1 P at 1.48 Å, 1 Zn at 2.03 Å, 2 Cs at 3.12–3.20 Å
O ×1 at 0.0454 0.1626 0.2343; neighbours 1 P at 1.50 Å, 1 Mn at 1.93 Å, 2 Cs at 3.27–3.30 Å
O ×1 at 0.1372 0.4952 0.9266; neighbours 1 P at 1.48 Å, 1 Zn at 2.17 Å, 1 Cs at 3.24 Å
O ×1 at 0.4408 0.8140 0.9314; neighbours 1 P at 1.48 Å, 1 Zn at 2.13 Å, 1 Cs at 3.23 Å
O ×1 at 0.8809 0.5009 0.0697; neighbours 1 P at 1.49 Å, 1 Zn at 2.11 Å, 1 Cs at 3.33 Å
O ×1 at 0.5665 0.2031 0.0701; neighbours 1 P at 1.48 Å, 1 Zn at 2.19 Å, 1 Cs at 3.28 Å
O ×1 at 0.1464 0.8171 0.9817; neighbours 1 P at 1.49 Å, 1 Zn at 2.10 Å, 2 Cs at 3.36–3.42 Å
O ×1 at 0.8474 0.1646 0.0260; neighbours 1 P at 1.48 Å, 1 Zn at 2.15 Å, 2 Cs at 3.30–3.32 Å
O ×1 at 0.5295 0.3444 0.8472; neighbours 1 P at 1.47 Å, 1 Zn at 2.11 Å, 2 Cs at 3.43–3.69 Å
O ×1 at 0.4903 0.6658 0.1390; neighbours 1 P at 1.48 Å, 1 Zn at 2.08 Å, 2 Cs at 3.33–3.61 Å
O ×1 at 0.0306 0.1679 0.4890; neighbours 1 P at 1.50 Å, 1 Mn at 1.94 Å
O ×1 at 0.3058 0.4740 0.4906; neighbours 1 P at 1.48 Å, 1 Mn at 2.16 Å
O ×1 at 0.9736 0.8101 0.5102; neighbours 1 P at 1.47 Å, 1 Zn at 2.09 Å
O ×1 at 0.6616 0.5213 0.5117; neighbours 1 P at 1.47 Å, 1 Zn at 2.11 Å
O ×1 at 0.8980 0.0494 0.6526; neighbours 1 P at 1.47 Å, 1 Zn at 2.06 Å, 2 Cs at 3.36–3.57 Å
O ×1 at 0.5963 0.7579 0.6558; neighbours 1 P at 1.48 Å, 1 Zn at 2.04 Å, 2 Cs at 3.34–3.56 Å
O ×1 at 0.0995 0.9385 0.3474; neighbours 1 P at 1.49 Å, 1 Mn at 2.11 Å, 2 Cs at 3.43–3.63 Å
O ×1 at 0.3759 0.2407 0.3394; neighbours 1 P at 1.51 Å, 1 Mn at 1.92 Å, 2 Cs at 3.49–3.54 Å
O ×1 at 0.2181 0.2562 0.7385; neighbours 2 P at 1.59 Å, 1 Cs at 2.98 Å
O ×1 at 0.4537 0.5245 0.7397; neighbours 2 P at 1.58–1.62 Å, 1 Cs at 3.02 Å
O ×1 at 0.7820 0.7146 0.2589; neighbours 2 P at 1.60 Å, 1 Cs at 3.00 Å
O ×1 at 0.5161 0.4756 0.2601; neighbours 2 P at 1.60–1.61 Å, 1 Cs at 3.01 Å
O ×1 at 0.9635 0.5695 0.7543; neighbours 2 P at 1.58 Å
O ×1 at 0.2101 0.8469 0.7742; neighbours 2 P at 1.58 Å, 1 Cs at 3.82 Å
O ×1 at 0.0667 0.4318 0.2354; neighbours 2 P at 1.57–1.60 Å, 1 Cs at 3.89 Å
O ×1 at 0.8052 0.1985 0.2478; neighbours 2 P at 1.57–1.60 Å
O ×1 at 0.8037 0.2956 0.7886; neighbours 1 P at 1.48 Å, 1 Zn at 2.06 Å, 1 Cs at 3.20 Å
O ×1 at 0.5110 0.0081 0.7901; neighbours 1 P at 1.48 Å, 1 Zn at 2.04 Å, 1 Cs at 3.12 Å
O ×1 at 0.2147 0.7104 0.2110; neighbours 1 P at 1.48 Å, 1 Zn at 2.05 Å, 1 Cs at 3.18 Å
O ×1 at 0.4959 0.0033 0.2077; neighbours 1 P at 1.48 Å, 1 Zn at 2.07 Å, 1 Cs at 3.17 Å
Volume 767.6 Å³ per formula unit, formation energy -134.27 eV per formula unit